Relaxed crystal structures (calculated, ±0.05 eV/atom)

### LiMg5
Space group P-6m2 (No. 187), 6 atoms in the conventional cell
Cell: a = 3.177 Å, c = 15.202 Å
Li ×1 at 0.6667 0.3333 0.0000
Mg ×2 at 0.0000 0.0000 0.8397
Mg ×2 at 0.6667 0.3333 0.6696
Mg ×1 at 0.0000 0.0000 0.5000
Volume 132.9 Å³ per formula unit, formation energy -0.015 eV/atom
Same arrangement of atoms: SrMg5

### LiMg149
Space group P-6m2 (No. 187), 150 atoms in the conventional cell
Cell: a = 15.886 Å, c = 15.549 Å
Li ×1 at 0.3333 0.6667 0.0000
Mg ×6 at 0.5323 0.8656 0.0000
Mg ×3 at 0.1334 0.8666 0.0000
Mg ×3 at 0.9333 0.8666 0.0000
Mg ×6 at 0.7330 0.0663 0.0000
Mg ×3 at 0.5332 0.0664 0.0000
Mg ×3 at 0.5333 0.2667 0.0000
Mg ×6 at 0.3996 0.7993 0.1655
Mg ×2 at 0.0000 0.0000 0.1667
Mg ×12 at 0.8000 0.8000 0.1667
Mg ×6 at 0.2001 0.7999 0.1665
Mg ×12 at 0.5999 0.9999 0.1666
Mg ×6 at 0.4000 0.2000 0.1667
Mg ×6 at 0.6000 0.2000 0.1666
Mg ×2 at 0.3333 0.6667 0.3327
Mg ×12 at 0.1334 0.6666 0.3330
Mg ×12 at 0.7333 0.6666 0.3333
Mg ×6 at 0.9333 0.8666 0.3333
Mg ×6 at 0.7332 0.8666 0.3333
Mg ×6 at 0.5334 0.0667 0.3334
Mg ×6 at 0.5334 0.2667 0.3333
Mg ×3 at 0.4000 0.7999 0.5000
Mg ×3 at 0.5999 0.8000 0.5000
Mg ×6 at 0.0001 0.8000 0.5000
Mg ×6 at 0.4000 0.9999 0.5000
Mg ×1 at 0.0000 0.0000 0.5000
Mg ×3 at 0.4000 0.2000 0.5000
Mg ×3 at 0.6000 0.2000 0.5000
Volume 3398.2 Å³ per formula unit, formation energy -0.001 eV/atom
Same arrangement of atoms: Mg149Fe, CaMg149, Mg149In, Mg149Hg

### Li3Mg
Space group Amm2 (No. 38), 8 atoms in the conventional cell
Cell: a = 3.324 Å, b = 6.994 Å, c = 7.000 Å
Li ×2 at 0.5000 0.5000 0.4177
Li ×4 at 0.0000 0.2483 0.6667
Mg ×2 at 0.5000 0.0000 0.4151
Volume 81.4 Å³ per formula unit, formation energy -0.022 eV/atom

### LiMg
Space group Amm2 (No. 38), 12 atoms in the conventional cell
Cell: a = 4.858 Å, b = 4.848 Å, c = 10.487 Å
Li ×2 at 0.0000 0.5000 0.2482
Li ×2 at 0.5000 0.5000 0.0884
Li ×2 at 0.5000 0.0000 0.2458
Mg ×2 at 0.0000 0.0000 0.0914
Mg ×2 at 0.0000 0.0000 0.4105
Mg ×2 at 0.5000 0.5000 0.4133
Volume 41.2 Å³ per formula unit, formation energy -0.045 eV/atom